## Crystal structures (calculated, machine-learned potential, ±1.2 kcal/mol per atom)

MgDy3
Space group P4/mmm (No. 123), 4 atoms in the conventional cell
Cell: a = 3.549 Å, c = 9.102 Å
Dy ×2 at 0.5000 0.5000 0.7658; neighbours 4 Mg at 3.29 Å, 9 Dy at 3.49–4.26 Å
Dy ×1 at 0.0000 0.0000 0.5000; neighbours 12 Dy at 3.49–3.55 Å
Mg ×1 at 0.0000 0.0000 0.0000; neighbours 8 Dy at 3.29 Å
Volume 114.6 Å³ per formula unit, formation energy -4 kcal/mol

MgDy5
Space group Amm2 (No. 38), 12 atoms in the conventional cell
Cell: a = 5.585 Å, b = 3.529 Å, c = 17.926 Å
Dy ×2 at 0.0000 0.5000 0.4994; neighbours 12 Dy at 3.45–3.53 Å
Dy ×2 at 0.0000 0.0000 0.3292; neighbours 10 Dy at 3.42–4.74 Å, 4 Mg at 3.43 Å
Dy ×2 at 0.0000 0.5000 0.1658; neighbours 10 Dy at 3.42–3.53 Å, 2 Mg at 3.45 Å
Dy ×2 at 0.5000 0.0000 0.4448; neighbours 10 Dy at 3.45–3.53 Å, 2 Mg at 3.47 Å
Dy ×2 at 0.5000 0.0000 0.1157; neighbours 2 Mg at 3.41 Å, 12 Dy at 3.42–4.74 Å
Mg ×2 at 0.5000 0.5000 0.2784; neighbours 10 Dy at 3.41–3.47 Å
Volume 176.6 Å³ per formula unit, formation energy 0 kcal/mol

## Polymorphs of DyMn2 (±1.9 kJ/mol)

A) Fd-3m, 55.2 Å³ per formula unit, relative energy 1.0 kJ/mol
   Dy: 12 Mn at 3.16 Å, 4 Dy at 3.30 Å
   Mn: 6 Mn at 2.69 Å, 6 Dy at 3.16 Å
B) P6_3/mmc, 54.7 Å³ per formula unit, relative energy 0.0 kJ/mol
   Dy: 12 Mn at 3.10–3.18 Å, 4 Dy at 3.23–3.31 Å
   Mn: 6 Mn at 2.66 Å, 6 Dy at 3.18 Å
   Mn: 6 Mn at 2.66–2.71 Å, 6 Dy at 3.10–3.16 Å

## Polymorphs of MgDyMn2O4 (±1.2 kcal/mol)

1) R-3m, 103.1 Å³ per formula unit, energy above the lowest 32.5 kcal/mol
   Dy: 6 O at 2.23 Å
   Mg: 6 O at 2.22 Å
   Mn: 4 O at 1.97–2.26 Å
   O: 1 Mn at 1.97 Å, 3 Dy at 2.23 Å
   O: 3 Mg at 2.22 Å, 3 Mn at 2.26 Å

2) R3m, 112.8 Å³ per formula unit, energy above the lowest 0.0 kcal/mol
   Dy: 6 O at 2.26 Å
   Mg: 4 O at 1.96–2.04 Å
   Mn: 2 O at 1.91 Å
   Mn: 4 O at 2.04 Å
   O: 1 Mg at 1.96 Å, 3 Dy at 2.27 Å
   O: 1 Mn at 2.04 Å, 3 Dy at 2.26 Å
   O: 4 Mn at 1.91–2.05 Å
   O: 1 Mn at 1.92 Å, 3 Mg at 2.04 Å

## Crystal structure (±0.05 eV/atom)

### Dy4Mn
Space group I4_1/amd (No. 141), 20 atoms in the conventional cell, origin choice 2
Cell: a = 8.415 Å, c = 7.745 Å
Dy ×16 at 0.5000 0.5478 0.2101
Mn ×4 at 0.0000 0.2500 0.3750
Volume 137.1 Å³ per formula unit, formation energy 0.155 eV/atom

## Polymorphs of DyMn2O4 (±7 meV/atom)

a) C2/c, 82.4 Å³ per formula unit, relative energy 52 meV/atom; a = 6.924 Å, b = 9.531 Å, c = 5.962 Å, β = 123.1 °
   Dy (0.000, 0.112, 0.250): 8 O at 2.21–2.91 Å
   Mn (0.000, 0.500, 0.500): 6 O at 2.14–2.29 Å
   Mn (0.750, 0.750, 0.000): 6 O at 1.92–2.35 Å
   O (0.228, 0.047, 0.059): 3 Mn at 1.99–2.29 Å, 2 Dy at 2.24–2.48 Å
   O (0.961, 0.277, 0.967): 3 Mn at 1.92–2.35 Å, 2 Dy at 2.21–2.91 Å

b) R3m, 89.5 Å³ per formula unit, relative energy 0 meV/atom; a = 3.541 Å, c = 24.733 Å
   Dy (0.333, 0.667, 0.661): 7 O at 2.26–2.82 Å
   Mn (0.333, 0.667, 0.452): 5 O at 2.04–2.35 Å
   Mn (0.667, 0.333, 0.546): 5 O at 1.87–2.04 Å
   O (0.333, 0.667, 0.369): 1 Mn at 2.04 Å, 3 Dy at 2.29 Å
   O (0.667, 0.333, 0.622): 1 Mn at 1.87 Å, 3 Dy at 2.26 Å
   O (0.333, 0.667, 0.547): 4 Mn at 2.04–2.35 Å, 1 Dy at 2.82 Å
   O (0.667, 0.333, 0.469): 4 Mn at 1.90–2.09 Å

## Polymorphs of KDyMo2O8

1) C2/c, 156.2 Å³ per formula unit, relative energy 0 meV/atom; a = 10.566 Å, b = 10.218 Å, c = 7.677 Å, β = 131.1 °
   K: 12 O at 2.73–3.21 Å
   Dy: 8 O at 2.25–2.59 Å
   Mo: 6 O at 1.74–2.47 Å
   O: 1 to 2 Mo at 1.74–2.47 Å, 1 to 2 K at 2.73–3.21 Å, 0 to 2 Dy at 2.25–2.59 Å
2) Pbcn, 181.2 Å³ per formula unit, relative energy 6 meV/atom; a = 5.066 Å, b = 18.034 Å, c = 7.933 Å
   K: 8 O at 2.67–3.34 Å
   Dy: 8 O at 2.28–2.49 Å
   Mo: 6 O at 1.72–2.71 Å
   O: 1 to 2 Mo at 1.72–2.71 Å, 0 to 2 K at 2.67–3.34 Å, 0 to 2 Dy at 2.28–2.49 Å
3) P-1, 167.7 Å³ per formula unit, relative energy 5 meV/atom; a = 5.228 Å, b = 6.832 Å, c = 10.587 Å, α = 93.9 °, β = 103.1 °, γ = 112.4 °
   K: 8 O at 2.61–2.95 Å
   Dy: 8 O at 2.28–2.47 Å
   Mo: 4 to 5 O at 1.71–2.74 Å
   O: 1 to 2 Mo at 1.71–2.74 Å, 0 to 2 Dy at 2.28–2.47 Å, 0 to 2 K at 2.61–2.95 Å

## Polymorphs of MgDy2Mo2Cl2O8 (±10 kJ/mol)

1) C2, 250.0 Å³ per formula unit, energy above the lowest 0.0 kJ/mol; a = 12.095 Å, b = 5.912 Å, c = 7.137 Å, β = 101.6 °
   Dy (0.814, 0.455, 0.654): 6 O at 2.17–2.49 Å, 2 Cl at 2.81–3.66 Å
   Mg (0.500, 0.304, 0.500): 4 O at 2.10 Å, 2 Cl at 2.54 Å
   Mo (0.642, 0.970, 0.783): 4 O at 1.76–1.92 Å
   Cl (0.926, 0.041, 0.744): 1 Mg at 2.54 Å, 2 Dy at 2.81–3.66 Å
   O (0.668, 0.210, 0.615): 1 Mo at 1.92 Å, 1 Mg at 2.10 Å, 2 Dy at 2.26–2.49 Å
   O (0.683, 0.746, 0.641): 1 Mo at 1.80 Å, 2 Dy at 2.32–2.44 Å
   O (0.685, 0.999, 0.033): 1 Mo at 1.76 Å, 1 Dy at 2.24 Å
   O (0.991, 0.547, 0.702): 1 Mo at 1.85 Å, 1 Mg at 2.12 Å, 1 Dy at 2.17 Å

2) C2, 240.4 Å³ per formula unit, energy above the lowest 22.4 kJ/mol; a = 10.578 Å, b = 7.057 Å, c = 6.859 Å, β = 110.1 °
   Dy (0.234, 0.993, 0.107): 6 O at 2.25–2.49 Å, 2 Cl at 2.86–2.95 Å
   Mg (0.500, 0.188, 0.500): 4 O at 2.10–2.16 Å, 2 Cl at 2.54 Å
   Mo (0.643, 0.003, 0.269): 4 O at 1.81–1.83 Å
   Cl (0.503, 0.452, 0.251): 1 Mg at 2.54 Å, 2 Dy at 2.86–2.95 Å
   O (0.724, 0.179, 0.154): 1 Mo at 1.83 Å, 2 Dy at 2.25–2.38 Å
   O (0.682, 0.805, 0.131): 1 Mo at 1.81 Å, 2 Dy at 2.29–2.49 Å
   O (0.690, 0.073, 0.541): 1 Mo at 1.83 Å, 1 Mg at 2.10 Å, 1 Dy at 2.34 Å
   O (0.463, 0.011, 0.229): 1 Mo at 1.83 Å, 1 Mg at 2.16 Å, 1 Dy at 2.28 Å

## Polymorphs of Dy2Mo3O12 (±7 meV/atom)

a) C2/c, 225.8 Å³ per formula unit, energy above the lowest 0 meV/atom; a = 7.522 Å, b = 11.301 Å, c = 11.268 Å, β = 109.5 °
   Dy: 8 O at 2.31–2.41 Å
   Mo: 4 to 5 O at 1.73–2.21 Å
   O: 1 to 2 Mo at 1.73–2.21 Å, 1 to 2 Dy at 2.31–2.41 Å
b) P-42_1m, 284.7 Å³ per formula unit, energy above the lowest 24 meV/atom; a = 7.346 Å, c = 10.553 Å
   Dy: 7 O at 2.24–2.39 Å
   Mo: 4 O at 1.75–1.80 Å
   O: 1 Mo at 1.75–1.80 Å, 1 to 2 Dy at 2.24–2.39 Å
c) Pba2, 280.4 Å³ per formula unit, energy above the lowest 22 meV/atom; a = 10.270 Å, b = 10.312 Å, c = 10.592 Å
   Dy: 7 O at 2.23–2.41 Å
   Mo: 4 O at 1.75–1.80 Å
   O: 1 Mo at 1.75–1.80 Å, 1 to 2 Dy at 2.23–2.41 Å